Relaxed crystal structures (calculated, ±3 kJ/mol per atom)

### CoF3
Space group Cmc2_1 (No. 36), 32 atoms in the conventional cell
Cell: a = 7.567 Å, b = 10.502 Å, c = 5.212 Å
Co ×4; neighbours 6 F at 1.85–1.95 Å
Co ×4; neighbours 6 F at 1.86–1.95 Å
F ×4; neighbours 2 Co at 1.85–1.95 Å
F ×4; neighbours 2 Co at 1.90 Å
F ×4; neighbours 2 Co at 1.89 Å
F ×4; neighbours 2 Co at 1.85–1.95 Å
F ×8; neighbours 2 Co at 1.86–1.93 Å
Volume 51.8 Å³ per formula unit, formation energy -780 kJ/mol

### CoF3
Space group P3_121 (No. 152), 12 atoms in the conventional cell
Cell: a = 5.355 Å, c = 6.540 Å
Co ×3; neighbours 6 F at 1.83–1.95 Å
F ×6; neighbours 2 Co at 1.83–1.95 Å
F ×3; neighbours 2 Co at 1.90 Å
Volume 54.1 Å³ per formula unit, formation energy -777 kJ/mol

### Na2CoFeF7
Space group C2/c (No. 15), 176 atoms in the conventional cell
Cell: a = 12.555 Å, b = 7.317 Å, c = 24.420 Å, β = 99.57 °
Na ×4; neighbours 8 F at 2.37–2.82 Å
Na ×8; neighbours 8 F at 2.15–2.87 Å
Na ×8; neighbours 8 F at 2.26–2.87 Å
Na ×4; neighbours 8 F at 2.18–2.79 Å
Na ×4; neighbours 8 F at 2.39–2.80 Å
Na ×4; neighbours 8 F at 2.40–2.84 Å
Fe ×4; neighbours 6 F at 1.91–1.95 Å
Fe ×8; neighbours 6 F at 1.92–1.95 Å
Fe ×4; neighbours 6 F at 1.91–1.96 Å
Co ×8; neighbours 6 F at 1.97–2.02 Å
Co ×8; neighbours 6 F at 1.98–2.02 Å
F ×8; neighbours 1 Fe at 1.95 Å, 1 Co at 2.02 Å, 2 Na at 2.58–2.82 Å
F ×8; neighbours 1 Fe at 1.92 Å, 3 Na at 2.15–2.50 Å
F ×8; neighbours 2 Co at 1.97 Å, 2 Na at 2.76–2.79 Å
F ×8; neighbours 1 Fe at 1.94 Å, 3 Na at 2.26–2.52 Å
F ×8; neighbours 1 Fe at 1.93 Å, 1 Co at 2.02 Å, 2 Na at 2.57–2.65 Å
F ×8; neighbours 1 Fe at 1.91 Å, 1 Co at 2.00 Å, 2 Na at 2.51–2.80 Å
F ×8; neighbours 1 Fe at 1.93 Å, 1 Co at 2.02 Å, 2 Na at 2.53–2.65 Å
F ×8; neighbours 1 Fe at 1.92 Å, 1 Co at 2.01 Å, 2 Na at 2.58–2.66 Å
F ×8; neighbours 2 Co at 1.98 Å, 2 Na at 2.61–2.87 Å
F ×8; neighbours 1 Fe at 1.92 Å, 1 Co at 2.01 Å, 2 Na at 2.52–2.69 Å
F ×8; neighbours 1 Fe at 1.96 Å, 3 Na at 2.19–2.40 Å
F ×8; neighbours 1 Fe at 1.91 Å, 1 Co at 2.00 Å, 2 Na at 2.41–2.87 Å
F ×8; neighbours 1 Fe at 1.91 Å, 1 Co at 2.01 Å, 2 Na at 2.58–2.84 Å
F ×8; neighbours 1 Fe at 1.95 Å, 3 Na at 2.18–2.48 Å
Volume 138.3 Å³ per formula unit, formation energy -2868 kJ/mol


Relaxed crystal structures (±0.05 eV per atom)

CoFePO4F
Space group Cc (No. 9), 64 atoms in the conventional cell
Cell: a = 12.932 Å, b = 6.399 Å, c = 9.752 Å, β = 118.31 °
Fe ×4 at 0.7922 0.7173 0.3559; neighbours 1 F at 2.01 Å, 4 O at 2.05–2.14 Å
Fe ×4 at 0.1871 0.6090 0.4977; neighbours 1 F at 2.00 Å, 4 O at 2.03–2.09 Å
Co ×4 at 0.9097 0.2616 0.3707; neighbours 2 F at 2.05–2.22 Å, 4 O at 2.07–2.10 Å
Co ×4 at 0.0039 0.9020 0.2206; neighbours 4 O at 2.05–2.12 Å, 2 F at 2.08–2.13 Å
P ×4 at 0.6776 0.3978 0.0554; neighbours 4 O at 1.53 Å
P ×4 at 0.0248 0.5897 0.6673; neighbours 4 O at 1.53 Å
O ×4 at 0.6424 0.8614 0.1699; neighbours 1 P at 1.54 Å, 2 Fe at 2.03–2.14 Å
O ×4 at 0.5641 0.3467 0.0607; neighbours 1 P at 1.53 Å, 2 Co at 2.08–2.10 Å
O ×4 at 0.0400 0.5923 0.2782; neighbours 1 P at 1.54 Å, 1 Co at 2.05 Å, 1 Fe at 2.09 Å
O ×4 at 0.9841 0.2199 0.2249; neighbours 1 P at 1.54 Å, 2 Co at 2.05–2.08 Å
O ×4 at 0.2744 0.0463 0.7199; neighbours 1 P at 1.54 Å, 1 Co at 2.07 Å, 1 Fe at 2.09 Å
O ×4 at 0.2197 0.7092 0.9972; neighbours 1 P at 1.54 Å, 2 Fe at 2.05–2.08 Å
O ×4 at 0.9333 0.4644 0.0006; neighbours 1 P at 1.53 Å, 1 Fe at 2.06 Å, 1 Co at 2.10 Å
O ×4 at 0.1564 0.9236 0.4396; neighbours 1 P at 1.54 Å, 1 Fe at 2.08 Å, 1 Co at 2.12 Å
F ×4 at 0.8449 0.8612 0.0088; neighbours 1 Fe at 2.00 Å, 2 Co at 2.05–2.13 Å
F ×4 at 0.8806 0.9279 0.2995; neighbours 1 Fe at 2.01 Å, 2 Co at 2.08–2.22 Å
Volume 88.8 Å³ per formula unit, formation energy -17.47 eV per formula unit

CoH8N2O2F4
Space group P2_1/c (No. 14), 34 atoms in the conventional cell
Cell: a = 8.083 Å, b = 5.793 Å, c = 5.615 Å, β = 94.34 °
Co ×2 at 0.5000 0.5000 0.0000; neighbours 6 F at 2.03–2.06 Å
H ×4 at 0.7714 0.3306 0.5245; neighbours 1 N at 1.04 Å
H ×4 at 0.6726 0.5877 0.5470; neighbours 1 N at 1.03 Å
H ×4 at 0.8216 0.5511 0.3524; neighbours 1 N at 1.02 Å
H ×4 at 0.8598 0.5352 0.8418; neighbours 1 O at 1.00 Å
N ×4 at 0.7839 0.5089 0.5170; neighbours 3 H at 1.02–1.04 Å, 1 O at 1.41 Å
O ×4 at 0.9066 0.5843 0.6908; neighbours 1 H at 1.00 Å, 1 N at 1.41 Å
F ×4 at 0.5248 0.7106 0.7100; neighbours 2 Co at 2.05 Å
F ×4 at 0.7488 0.4508 0.0344; neighbours 1 Co at 2.03 Å
Volume 131.1 Å³ per formula unit, formation energy -18.37 eV per formula unit

Co3H8P4N2O12F4
Space group P2_1/c (No. 14), 66 atoms in the conventional cell
Cell: a = 11.071 Å, b = 7.078 Å, c = 9.290 Å, β = 103.06 °
Co ×2 at 0.5000 0.5000 0.5000; neighbours 6 O at 2.01–2.22 Å
Co ×4 at 0.3724 0.0008 0.3779; neighbours 6 O at 1.83–2.54 Å
P ×4 at 0.2446 0.1069 0.7477; neighbours 2 O at 1.47–1.54 Å, 2 F at 1.51 Å
P ×4 at 0.6112 0.3046 0.8113; neighbours 4 O at 1.50–1.66 Å
H ×4 at 0.9909 0.2132 0.4646; neighbours 1 N at 1.02 Å
H ×4 at 0.8426 0.0995 0.6250; neighbours 1 O at 0.97 Å
H ×4 at 0.9972 0.3691 0.5944; neighbours 1 N at 1.01 Å
H ×4 at 0.8784 0.3615 0.4536; neighbours 1 N at 1.02 Å
N ×4 at 0.9391 0.2801 0.5262; neighbours 3 H at 1.01 Å
O ×4 at 0.7467 0.4038 0.8092; neighbours 2 P at 1.54–1.66 Å
O ×4 at 0.5503 0.2918 0.6485; neighbours 1 P at 1.51 Å, 2 Co at 2.01–2.28 Å
O ×4 at 0.6318 0.3863 0.3821; neighbours 1 P at 1.50 Å, 2 Co at 2.17–2.54 Å
O ×4 at 0.3534 0.3255 0.3580; neighbours 1 P at 1.47 Å, 2 Co at 2.22–2.31 Å
O ×4 at 0.4451 0.9494 0.6039; neighbours 1 P at 1.51 Å, 2 Co at 2.02–2.10 Å
O ×4 at 0.2025 0.9941 0.3312; neighbours 1 H at 0.97 Å, 1 Co at 1.83 Å
F ×4 at 0.2153 0.2311 0.6123; neighbours 1 P at 1.51 Å
F ×4 at 0.1248 0.1044 0.7990; neighbours 1 P at 1.51 Å
Volume 354.6 Å³ per formula unit, formation energy -53.26 eV per formula unit